Crystal structures (computed, ±0.07 eV/atom)

MgHg5
Space group P-6m2 (No. 187), 6 atoms in the conventional cell
Cell: a = 3.367 Å, c = 13.510 Å
Mg ×1 at 0.3333 0.6667 0.5000
Hg ×2 at 0.3333 0.6667 0.8292
Hg ×1 at 0.6667 0.3333 0.0000
Hg ×2 at 0.6667 0.3333 0.3423
Volume 132.7 Å³ per formula unit, formation energy -0.072 eV/atom

Sr4Mn3O10
Space group Cmce (No. 64), 68 atoms in the conventional cell
Cell: a = 5.451 Å, b = 12.377 Å, c = 12.502 Å
Sr ×8 at 0.0000 0.2380 0.8862
Sr ×8 at 0.5000 0.4701 0.3576
Mn ×4 at 0.5000 0.5000 0.0000
Mn ×8 at 0.5000 0.3686 0.8484
O ×8 at 0.0000 0.2247 0.6543
O ×16 at 0.7701 0.3906 0.5357
O ×8 at 0.7500 0.1172 0.2500
O ×8 at 0.5000 0.4636 0.1467
Volume 210.9 Å³ per formula unit, formation energy -2.645 eV/atom

Cs7NbIn3As5
Space group P-1 (No. 2), 32 atoms in the conventional cell
Cell: a = 8.754 Å, b = 9.542 Å, c = 14.653 Å, α = 85.22 °, β = 85.88 °, γ = 86.68 °
Cs ×2 at 0.8287 0.3600 0.6420
Cs ×2 at 0.8120 0.8149 0.1263
Cs ×2 at 0.2436 0.0136 0.4674
Cs ×2 at 0.2690 0.2544 0.2532
Cs ×2 at 0.7462 0.5063 0.9737
Cs ×2 at 0.6935 0.0735 0.8872
Cs ×2 at 0.3090 0.3377 0.5990
Nb ×2 at 0.3541 0.6058 0.7718
In ×2 at 0.0663 0.8099 0.8675
In ×2 at 0.3680 0.9531 0.7045
In ×2 at 0.0918 0.7232 0.6234
As ×2 at 0.9204 0.4541 0.2121
As ×2 at 0.6167 0.1998 0.1233
As ×2 at 0.5886 0.2928 0.3917
As ×2 at 0.0413 0.9927 0.7015
As ×2 at 0.5145 0.3993 0.8084
Volume 607.5 Å³ per formula unit, formation energy -0.566 eV/atom

UIr2Zn20
Space group Fd-3m (No. 227), 184 atoms in the conventional cell, origin choice 2
Cell: a = 14.155 Å
U ×8 at 0.8750 0.8750 0.3750
Zn ×16 at 0.0000 0.7500 0.2500
Zn ×48 at 0.8750 0.8750 0.7370
Zn ×96 at 0.6768 0.8103 0.3103
Ir ×16 at 0.5000 0.7500 0.2500
Volume 354.5 Å³ per formula unit, formation energy -0.213 eV/atom
Same arrangement of atoms: ZrNi2Zn20, GdCo2Zn20, Mg20NdNi2, UFe2Zn20

Y4Mn13Si2Sb2O28
Space group C2/m (No. 12), 98 atoms in the conventional cell
Cell: a = 5.713 Å, b = 24.013 Å, c = 9.348 Å, β = 100.48 °
Y ×8 at 0.2217 0.7070 0.1529
Mn ×8 at 0.2071 0.8688 0.1479
Mn ×8 at 0.7740 0.5623 0.8269
Mn ×4 at 0.0000 0.7122 0.5000
Mn ×2 at 0.0000 0.0000 0.5000
Mn ×4 at 0.0000 0.5742 0.5000
Si ×4 at 0.7541 0.0000 0.7893
Sb ×4 at 0.5000 0.6422 0.5000
O ×8 at 0.6543 0.6301 0.9055
O ×8 at 0.1571 0.7103 0.8905
O ×4 at 0.5412 0.5000 0.8392
O ×4 at 0.1955 0.5000 0.6113
O ×8 at 0.1888 0.7936 0.6089
O ×8 at 0.3073 0.5803 0.3933
O ×8 at 0.1336 0.5544 0.8511
O ×8 at 0.2432 0.6450 0.6198
Volume 630.5 Å³ per formula unit, formation energy -2.497 eV/atom

TiN3F6
Space group P1 (No. 1), 10 atoms in the conventional cell
Cell: a = 5.328 Å, b = 5.680 Å, c = 5.700 Å, α = 92.93 °, β = 112.50 °, γ = 100.16 °
Ti ×1 at 0.9298 0.0435 0.9622
N ×1 at 0.5497 0.5755 0.3277
N ×1 at 0.2564 0.5036 0.7299
N ×1 at 0.6573 0.4283 0.3220
F ×1 at 0.0639 0.3431 0.1580
F ×1 at 0.8498 0.9137 0.2133
F ×1 at 0.4270 0.7411 0.3277
F ×1 at 0.8059 0.7447 0.7693
F ×1 at 0.2736 0.0460 0.9815
F ×1 at 0.6866 0.1604 0.7083
Volume 155.5 Å³ per formula unit, formation energy -1.130 eV/atom

Na2Ni3O5
Space group P-1 (No. 2), 20 atoms in the conventional cell
Cell: a = 5.104 Å, b = 6.029 Å, c = 6.838 Å, α = 104.82 °, β = 98.80 °, γ = 106.17 °
Na ×2 at 0.6019 0.6999 0.2050
Na ×2 at 0.2079 0.9043 0.4086
Ni ×2 at 0.6024 0.2028 0.1951
Ni ×2 at 0.2043 0.4006 0.3946
Ni ×1 at 0.0000 0.0000 0.0000
Ni ×1 at 0.0000 0.5000 0.0000
O ×2 at 0.7330 0.6833 0.9071
O ×2 at 0.7236 0.1353 0.9192
O ×2 at 0.4941 0.7090 0.5188
O ×2 at 0.0700 0.9172 0.7277
O ×2 at 0.0762 0.4754 0.6987
Volume 94.8 Å³ per formula unit, formation energy -1.361 eV/atom

Cr4N2Se3
Space group Pnma (No. 62), 36 atoms in the conventional cell
Cell: a = 6.040 Å, b = 10.366 Å, c = 9.015 Å
Cr ×4 at 0.6193 0.7500 0.8846
Cr ×4 at 0.7875 0.7500 0.4085
Cr ×8 at 0.7112 0.9761 0.0773
Se ×4 at 0.8829 0.7500 0.1485
Se ×8 at 0.5858 0.0686 0.3288
N ×8 at 0.5494 0.1216 0.9926
Volume 141.1 Å³ per formula unit, formation energy -0.420 eV/atom

* * *

Crystal structures (±6 kJ/mol per atom)

MgGa4H6P6O18
Space group P1 (No. 1), 35 atoms in the conventional cell
Cell: a = 8.032 Å, b = 8.078 Å, c = 9.728 Å, α = 83.33 °, β = 82.80 °, γ = 60.65 °
Mg ×1 at 0.7012 0.6605 0.2598; neighbours 3 O at 1.87–1.89 Å
Ga ×1 at 0.5250 0.6892 0.5658; neighbours 3 O at 1.86 Å
Ga ×1 at 0.3587 0.3322 0.0695; neighbours 4 O at 1.81 Å
Ga ×1 at 0.3528 0.3091 0.4826; neighbours 5 O at 1.88–1.93 Å
Ga ×1 at 0.7018 0.6802 0.9226; neighbours 3 O at 1.85–1.87 Å
P ×1 at 0.1065 0.2492 0.2714; neighbours 1 H at 1.38 Å, 3 O at 1.50–1.55 Å
P ×1 at 0.4044 0.0257 0.7386; neighbours 1 H at 1.38 Å, 3 O at 1.52 Å
P ×1 at 0.5519 0.4076 0.8086; neighbours 1 H at 1.39 Å, 3 O at 1.52 Å
P ×1 at 0.2995 0.6452 0.2638; neighbours 1 H at 1.38 Å, 3 O at 1.50–1.53 Å
P ×1 at 0.6886 0.0776 0.2568; neighbours 1 H at 1.38 Å, 3 O at 1.50–1.54 Å
P ×1 at 0.9562 0.5950 0.6543; neighbours 1 H at 1.39 Å, 3 O at 1.50–1.54 Å
H ×1 at 0.1454 0.8273 0.2667; neighbours 1 P at 1.38 Å
H ×1 at 0.9931 0.7450 0.6122; neighbours 1 P at 1.39 Å
H ×1 at 0.2343 0.1534 0.8063; neighbours 1 P at 1.38 Å
H ×1 at 0.8720 0.0538 0.2296; neighbours 1 P at 1.38 Å
H ×1 at 0.0728 0.0958 0.2936; neighbours 1 P at 1.38 Å
H ×1 at 0.7154 0.2311 0.8032; neighbours 1 P at 1.39 Å
O ×1 at 0.9204 0.4271 0.2946; neighbours 1 P at 1.50 Å, 1 Mg at 1.88 Å
O ×1 at 0.4760 0.1296 0.6276; neighbours 1 P at 1.52 Å, 1 Ga at 1.88 Å
O ×1 at 0.3885 0.3774 0.8832; neighbours 1 P at 1.53 Å, 1 Ga at 1.82 Å
O ×1 at 0.4779 0.6598 0.2175; neighbours 1 P at 1.50 Å, 1 Mg at 1.89 Å
O ×1 at 0.9318 0.5845 0.8138; neighbours 1 P at 1.54 Å, 1 Ga at 1.85 Å
O ×1 at 0.5958 0.2114 0.3729; neighbours 1 P at 1.51 Å, 1 Ga at 1.93 Å
O ×1 at 0.2961 0.5578 0.4111; neighbours 1 P at 1.53 Å, 1 Ga at 1.89 Å
O ×1 at 0.5898 0.5347 0.8885; neighbours 1 P at 1.52 Å, 1 Ga at 1.87 Å
O ×1 at 0.5501 0.9256 0.8481; neighbours 1 P at 1.53 Å, 1 Ga at 1.86 Å
O ×1 at 0.2589 0.2079 0.3676; neighbours 1 P at 1.52 Å, 1 Ga at 1.88 Å
O ×1 at 0.1911 0.2405 0.1187; neighbours 1 P at 1.55 Å, 1 Ga at 1.82 Å
O ×1 at 0.3591 0.8871 0.6771; neighbours 1 P at 1.53 Å, 1 Ga at 1.86 Å
O ×1 at 0.5044 0.4835 0.6598; neighbours 1 P at 1.52 Å, 1 Ga at 1.87 Å
O ×1 at 0.2503 0.5531 0.1579; neighbours 1 P at 1.53 Å, 1 Ga at 1.82 Å
O ×1 at 0.5993 0.1680 0.1177; neighbours 1 P at 1.54 Å, 1 Ga at 1.81 Å
O ×1 at 0.7693 0.6438 0.5959; neighbours 1 P at 1.52 Å, 1 Ga at 1.87 Å
O ×1 at 0.1225 0.4133 0.6042; neighbours 1 P at 1.50 Å, 1 Ga at 1.92 Å
O ×1 at 0.7055 0.8837 0.2884; neighbours 1 P at 1.50 Å, 1 Mg at 1.87 Å
Volume 544.8 Å³ per formula unit, formation energy -6197 kJ/mol

---

SrLaI5
Space group Cc (No. 9), 28 atoms in the conventional cell
Cell: a = 6.363 Å, b = 21.445 Å, c = 7.874 Å, β = 95.61 °
Sr ×4 at 0.5468 0.1768 0.6996; neighbours 9 I at 3.37–4.23 Å
La ×4 at 0.4806 0.4201 0.7597; neighbours 8 I at 3.22–3.47 Å
I ×4 at 0.7157 0.0374 0.9057; neighbours 2 La at 3.24–3.30 Å, 1 Sr at 3.52 Å
I ×4 at 0.5182 0.2939 0.9954; neighbours 1 La at 3.28 Å, 3 Sr at 3.44–3.64 Å
I ×4 at 0.4998 0.1318 0.2869; neighbours 2 La at 3.28–3.47 Å, 1 Sr at 3.38 Å
I ×4 at 0.5136 0.3119 0.4804; neighbours 1 La at 3.22 Å, 3 Sr at 3.37–4.23 Å
I ×4 at 0.2148 0.0407 0.6252; neighbours 2 La at 3.22 Å, 1 Sr at 3.62 Å
Volume 267.4 Å³ per formula unit, formation energy -1197 kJ/mol

---

Y3Si2Cl5O6
Space group Cm (No. 8), 64 atoms in the conventional cell
Cell: a = 10.561 Å, b = 10.292 Å, c = 11.521 Å, β = 103.35 °
Y ×4 at 0.1648 0.2477 0.6695; neighbours 2 O at 2.17–2.25 Å, 5 Cl at 2.63–2.88 Å
Y ×4 at 0.8308 0.7507 0.3306; neighbours 2 O at 2.17–2.25 Å, 5 Cl at 2.64–2.87 Å
Y ×4 at 0.7664 0.2430 1.0000; neighbours 5 O at 2.32–2.45 Å, 2 Cl at 2.67–2.68 Å
Si ×4 at 0.0376 0.8540 0.1444; neighbours 4 O at 1.60–1.64 Å
Si ×4 at 0.9649 0.8541 0.8557; neighbours 4 O at 1.60–1.64 Å
Cl ×2 at 0.1783 0.5000 0.9962; neighbours 2 Y at 2.67 Å
Cl ×2 at 0.1200 0.5000 0.6425; neighbours 2 Y at 2.64 Å
Cl ×4 at 0.1060 0.7796 0.4213; neighbours 3 Y at 2.80–2.87 Å
Cl ×4 at 0.8946 0.7822 0.5786; neighbours 3 Y at 2.80–2.88 Å
Cl ×2 at 0.2740 0.5000 0.3320; neighbours 2 Y at 2.64 Å
Cl ×2 at 0.8087 0.5000 0.0024; neighbours 2 Y at 2.68 Å
Cl ×2 at 0.7233 0.5000 0.6635; neighbours 2 Y at 2.63 Å
Cl ×2 at 0.8771 0.5000 0.3623; neighbours 2 Y at 2.64 Å
O ×2 at 0.5534 0.5000 0.1962; neighbours 2 Si at 1.61 Å
O ×4 at 0.9185 0.7784 0.1796; neighbours 1 Si at 1.61 Å, 2 Y at 2.17–2.32 Å
O ×2 at 0.4569 0.5000 0.8042; neighbours 2 Si at 1.61 Å
O ×4 at 0.1752 0.7820 0.1630; neighbours 1 Si at 1.60 Å, 2 Y at 2.25–2.33 Å
O ×4 at 0.0926 0.2191 0.8370; neighbours 1 Si at 1.60 Å, 2 Y at 2.25–2.34 Å
O ×4 at 0.8275 0.7799 0.8206; neighbours 1 Si at 1.61 Å, 2 Y at 2.17–2.32 Å
O ×4 at 0.9752 0.1394 0.0001; neighbours 2 Si at 1.64 Å, 1 Y at 2.45 Å
Volume 304.6 Å³ per formula unit, formation energy -4916 kJ/mol

---

MgFe6O11F
Space group Pm (No. 6), 19 atoms in the conventional cell
Cell: a = 4.934 Å, b = 8.445 Å, c = 4.980 Å, β = 96.89 °
Mg ×1 at 0.4902 0.5000 0.9639; neighbours 6 O at 1.93–2.10 Å
Fe ×2 at 0.0092 0.8281 0.9951; neighbours 5 O at 1.90–2.06 Å, 1 F at 1.98 Å
Fe ×1 at 0.9997 0.5000 0.0241; neighbours 6 O at 1.81–2.19 Å
Fe ×2 at 0.5480 0.6770 0.4584; neighbours 5 O at 1.79–2.01 Å
Fe ×1 at 0.4295 0.0000 0.5727; neighbours 5 O at 1.86–2.00 Å
O ×2 at 0.1843 0.6492 0.8596; neighbours 2 Fe at 1.81–1.90 Å, 1 Mg at 1.99 Å
O ×1 at 0.1864 0.0000 0.8302; neighbours 3 Fe at 1.86–1.93 Å
O ×2 at 0.3036 0.8247 0.3253; neighbours 3 Fe at 1.80–2.06 Å
O ×1 at 0.3323 0.5000 0.3184; neighbours 3 Fe at 1.92–2.07 Å, 1 Mg at 2.01 Å
O ×2 at 0.6966 0.8270 0.6828; neighbours 3 Fe at 1.79–2.05 Å
O ×1 at 0.7021 0.5000 0.6615; neighbours 3 Fe at 1.91–2.19 Å, 1 Mg at 1.93 Å
O ×2 at 0.7836 0.6555 0.1581; neighbours 3 Fe at 1.86–2.06 Å, 1 Mg at 2.10 Å
F ×1 at 0.8234 0.0000 0.1709; neighbours 2 Fe at 1.98 Å
Volume 206.0 Å³ per formula unit, formation energy -2943 kJ/mol

---

NaCaSiO4
Space group P2_1/m (No. 11), 14 atoms in the conventional cell
Cell: a = 5.307 Å, b = 7.033 Å, c = 5.372 Å, β = 117.19 °
Na ×2 at 0.1871 0.2500 0.8115; neighbours 8 O at 2.27–3.04 Å
Ca ×2 at 0.5000 0.5000 0.5000; neighbours 6 O at 2.31–2.38 Å
Si ×2 at 0.1722 0.7500 0.8862; neighbours 4 O at 1.61–1.67 Å
O ×2 at 0.2523 0.7500 0.2128; neighbours 1 Si at 1.61 Å, 2 Na at 2.27–3.04 Å, 2 Ca at 2.31 Å
O ×2 at 0.1628 0.2500 0.3193; neighbours 1 Si at 1.61 Å, 2 Ca at 2.38 Å, 2 Na at 2.59–2.79 Å
O ×4 at 0.3116 0.5593 0.8119; neighbours 1 Si at 1.67 Å, 2 Na at 2.27–2.84 Å, 1 Ca at 2.35 Å
Volume 89.2 Å³ per formula unit, formation energy -1815 kJ/mol

---

ZrMoP
Space group P-62m (No. 189), 9 atoms in the conventional cell
Cell: a = 6.892 Å, c = 3.443 Å
Zr ×3 at 0.4041 0.4041 0.5000; neighbours 5 P at 2.71–2.79 Å, 6 Mo at 2.93–2.98 Å, 6 Zr at 3.44–3.63 Å
Mo ×3 at 0.0000 0.2521 0.0000; neighbours 4 P at 2.45–2.62 Å, 6 Zr at 2.93–2.98 Å, 4 Mo at 3.01–3.44 Å
P ×2 at 0.6667 0.3333 0.0000; neighbours 3 Mo at 2.62 Å, 6 Zr at 2.71 Å
P ×1 at 0.0000 0.0000 0.5000; neighbours 6 Mo at 2.45 Å, 3 Zr at 2.79 Å
Volume 47.2 Å³ per formula unit, formation energy -314 kJ/mol
Same arrangement of atoms: ScRuGe

---

Ca5MnO6
Space group C2/m (No. 12), 24 atoms in the conventional cell
Cell: a = 17.329 Å, b = 3.347 Å, c = 5.790 Å, β = 109.42 °
Ca ×2 at 0.0000 0.5000 0.5000; neighbours 6 O at 2.36 Å
Ca ×4 at 0.3350 0.5000 0.1659; neighbours 6 O at 2.36–2.40 Å
Ca ×4 at 0.3352 0.0000 0.6702; neighbours 6 O at 2.34–2.39 Å
Mn ×2 at 0.0000 0.0000 0.0000; neighbours 6 O at 2.31 Å
O ×4 at 0.4183 0.5000 0.5909; neighbours 1 Mn at 2.32 Å, 5 Ca at 2.35–2.40 Å
O ×4 at 0.4208 0.0000 0.0803; neighbours 2 Mn at 2.31 Å, 4 Ca at 2.34–2.40 Å
O ×4 at 0.2510 0.0000 0.2480; neighbours 6 Ca at 2.36–2.39 Å
Volume 158.3 Å³ per formula unit, formation energy -3556 kJ/mol

---

ThIn
Space group P4/mmm (No. 123), 2 atoms in the conventional cell
Cell: a = 3.472 Å, c = 4.608 Å
Th ×1 at 0.0000 0.0000 0.5000; neighbours 8 In at 3.37 Å, 10 Th at 3.47–4.91 Å
In ×1 at 0.5000 0.5000 0.0000; neighbours 8 Th at 3.37 Å, 4 In at 3.47 Å
Volume 55.5 Å³ per formula unit, formation energy -87 kJ/mol
Same arrangement of atoms: TiGa, ZrAu, SmTl, ZrTi